# Relaxed crystal structures (computed, ±1.2 kcal/mol per atom)

Li4TeO5
Space group P-1 (No. 2), 20 atoms in the conventional cell
Cell: a = 5.080 Å, b = 5.136 Å, c = 7.709 Å, α = 107.73 °, β = 102.03 °, γ = 101.67 °
Li ×2 at 0.4261 0.8039 0.3187; neighbours 6 O at 2.05–2.39 Å
Li ×1 at 0.0000 0.0000 0.5000; neighbours 6 O at 2.04–2.33 Å
Li ×1 at 0.5000 0.0000 0.0000; neighbours 6 O at 2.04–2.15 Å
Li ×2 at 0.2297 0.3947 0.8874; neighbours 6 O at 2.00–2.41 Å
Li ×2 at 0.2959 0.6139 0.6039; neighbours 6 O at 2.04–2.29 Å
Te ×2 at 0.8915 0.7898 0.7885; neighbours 6 O at 1.87–2.02 Å
O ×2 at 0.5767 0.6108 0.8474; neighbours 1 Te at 1.89 Å, 5 Li at 2.02–2.15 Å
O ×2 at 0.0507 0.5609 0.3300; neighbours 1 Te at 1.87 Å, 5 Li at 2.04–2.33 Å
O ×2 at 0.1317 0.8322 0.0437; neighbours 2 Te at 2.01 Å, 4 Li at 2.04–2.41 Å
O ×2 at 0.2183 0.9902 0.7512; neighbours 1 Te at 1.89 Å, 5 Li at 2.00–2.16 Å
O ×2 at 0.3358 0.1828 0.4269; neighbours 1 Te at 1.88 Å, 5 Li at 2.05–2.29 Å
Volume 89.8 Å³ per formula unit, formation energy -460 kcal/mol

Na4CaZnSiS2O12
Space group P1 (No. 1), 126 atoms in the conventional cell
Cell: a = 8.941 Å, b = 9.167 Å, c = 21.992 Å, α = 86.73 °, β = 89.57 °, γ = 60.89 °
Na: neighbours 5 to 9 O at 2.19–3.04 Å
Ca: neighbours 6 to 8 O at 2.17–3.02 Å
Zn: neighbours 4 to 6 O at 1.87–2.32 Å
Si: neighbours 4 O at 1.61–1.67 Å
S: neighbours 4 O at 1.45–1.51 Å
O: neighbours 0 to 1 Si at 1.61–1.67 Å, 0 to 2 Zn at 1.87–2.32 Å, 1 to 4 Na at 2.19–3.04 Å, 0 to 1 S at 1.45–1.51 Å, 0 to 2 Ca at 2.17–3.02 Å
Volume 262.0 Å³ per formula unit, formation energy -1107 kcal/mol

Sr2TiO4
Space group I4/mmm (No. 139), 14 atoms in the conventional cell
Cell: a = 3.871 Å, c = 12.526 Å
Sr ×4 at 0.5000 0.5000 0.1452; neighbours 9 O at 2.47–2.74 Å
Ti ×2 at 0.0000 0.0000 0.0000; neighbours 6 O at 1.94–1.98 Å
O ×4 at 0.5000 0.5000 0.3421; neighbours 1 Ti at 1.98 Å, 5 Sr at 2.47–2.74 Å
O ×4 at 0.5000 0.0000 0.5000; neighbours 2 Ti at 1.94 Å, 4 Sr at 2.66 Å
Volume 93.9 Å³ per formula unit, formation energy -547 kcal/mol

Zn2SnWO6
Space group P1 (No. 1), 10 atoms in the conventional cell
Cell: a = 5.312 Å, b = 5.404 Å, c = 6.110 Å, α = 96.66 °, β = 102.40 °, γ = 116.73 °
Zn ×1 at 0.3399 0.4128 0.6253; neighbours 3 O at 1.89–1.99 Å
Zn ×1 at 0.4446 0.6161 0.1496; neighbours 4 O at 1.84–2.07 Å
Sn ×1 at 0.8832 0.4709 0.4031; neighbours 3 O at 2.04–2.07 Å
W ×1 at 0.0385 0.9956 0.0280; neighbours 6 O at 1.77–2.35 Å
O ×1 at 0.8732 0.7980 0.2699; neighbours 1 Zn at 1.95 Å, 1 W at 2.04 Å, 1 Sn at 2.05 Å
O ×1 at 0.2704 0.2645 0.8855; neighbours 1 W at 1.88 Å, 2 Zn at 1.89–2.03 Å
O ×1 at 0.7339 0.7550 0.7850; neighbours 1 W at 1.77 Å, 1 Zn at 1.99 Å
O ×1 at 0.2530 0.8156 0.0574; neighbours 1 W at 1.80 Å, 1 Zn at 1.84 Å
O ×1 at 0.8877 0.2338 0.1192; neighbours 1 W at 1.89 Å, 1 Sn at 2.04 Å
O ×1 at 0.4375 0.3295 0.3477; neighbours 2 Zn at 1.94–2.07 Å, 1 Sn at 2.07 Å, 1 W at 2.35 Å
Volume 148.4 Å³ per formula unit, formation energy -406 kcal/mol

Ca2SnS4
Space group P2_1/c (No. 14), 28 atoms in the conventional cell
Cell: a = 7.564 Å, b = 8.871 Å, c = 10.868 Å, β = 111.79 °
Ca ×4 at 0.0379 0.1955 0.3799; neighbours 6 S at 2.83–2.97 Å
Ca ×4 at 0.4105 0.1737 0.2021; neighbours 7 S at 2.84–3.18 Å
Sn ×4 at 0.7106 0.1889 0.5415; neighbours 4 S at 2.37–2.41 Å
S ×4 at 0.2531 0.9967 0.6065; neighbours 1 Sn at 2.39 Å, 4 Ca at 2.83–3.18 Å
S ×4 at 0.7224 0.1147 0.7535; neighbours 1 Sn at 2.37 Å, 3 Ca at 2.83–2.90 Å
S ×4 at 0.9833 0.1525 0.1039; neighbours 1 Sn at 2.38 Å, 3 Ca at 2.90–3.01 Å
S ×4 at 0.4104 0.1843 0.9364; neighbours 1 Sn at 2.41 Å, 3 Ca at 2.84–2.89 Å
Volume 169.3 Å³ per formula unit, formation energy -245 kcal/mol

Li7CoMn4O12
Space group P-1 (No. 2), 24 atoms in the conventional cell
Cell: a = 2.871 Å, b = 7.492 Å, c = 9.666 Å, α = 100.62 °, β = 91.93 °, γ = 99.23 °
Li ×1 at 0.5000 0.0000 0.0000; neighbours 6 O at 2.01–2.12 Å
Li ×2 at 0.9125 0.8476 0.7628; neighbours 6 O at 2.01–2.31 Å
Li ×2 at 0.4274 0.8383 0.2478; neighbours 6 O at 2.00–2.14 Å
Li ×2 at 0.2343 0.5008 0.7490; neighbours 6 O at 2.00–2.20 Å
Mn ×2 at 0.8336 0.6790 0.0047; neighbours 6 O at 1.77–2.03 Å
Mn ×2 at 0.3453 0.6693 0.4989; neighbours 6 O at 1.89–2.18 Å
Co ×1 at 0.0000 0.0000 0.5000; neighbours 6 O at 1.92–1.94 Å
O ×2 at 0.3468 0.7375 0.8901; neighbours 2 Mn at 1.91 Å, 4 Li at 2.00–2.22 Å
O ×2 at 0.9287 0.7587 0.3837; neighbours 2 Mn at 1.89–2.13 Å, 1 Co at 1.92 Å, 3 Li at 2.07–2.14 Å
O ×2 at 0.0564 0.1020 0.8817; neighbours 1 Mn at 1.77 Å, 5 Li at 2.00–2.12 Å
O ×2 at 0.5238 0.0818 0.3919; neighbours 2 Co at 1.94 Å, 1 Mn at 1.94 Å, 3 Li at 2.05–2.31 Å
O ×2 at 0.6991 0.4171 0.8929; neighbours 3 Mn at 1.94–2.03 Å, 3 Li at 2.10–2.20 Å
O ×2 at 0.2456 0.4229 0.3807; neighbours 3 Mn at 1.92–2.18 Å, 3 Li at 2.05–2.21 Å
Volume 201.3 Å³ per formula unit, formation energy -1157 kcal/mol

Sr3P2
Space group Immm (No. 71), 10 atoms in the conventional cell
Cell: a = 4.483 Å, b = 5.856 Å, c = 14.111 Å
Sr ×4 at 0.5000 0.0000 0.7914; neighbours 4 P at 3.00–3.04 Å, 11 Sr at 3.87–4.72 Å
Sr ×2 at 0.0000 0.5000 0.0000; neighbours 4 P at 3.08 Å, 12 Sr at 4.11–4.72 Å
P ×4 at 0.0000 0.0000 0.6496; neighbours 6 Sr at 3.00–3.08 Å
Volume 185.2 Å³ per formula unit, formation energy -128 kcal/mol

NbTeN
Space group P4/nmm (No. 129), 6 atoms in the conventional cell, origin choice 2
Cell: a = 3.543 Å, c = 8.774 Å
Nb ×2 at 0.7500 0.7500 0.1226; neighbours 4 N at 2.07 Å, 4 Te at 3.06 Å
Te ×2 at 0.7500 0.7500 0.6779; neighbours 4 Nb at 3.06 Å
N ×2 at 0.7500 0.2500 0.0000; neighbours 4 Nb at 2.07 Å
Volume 55.1 Å³ per formula unit, formation energy -42 kcal/mol